# Relaxed crystal structures (computed, machine-learned potential, ±0.7 kcal/mol per atom)

### SrCuO2
Space group P4/mmm (No. 123), 4 atoms in the conventional cell
Cell: a = 3.905 Å, c = 3.415 Å
Sr ×1 at 0.5000 0.5000 0.5000; neighbours 8 O at 2.59 Å
Cu ×1 at 0.0000 0.0000 0.0000; neighbours 4 O at 1.95 Å
O ×2 at 0.0000 0.5000 0.0000; neighbours 2 Cu at 1.95 Å, 4 Sr at 2.59 Å
Volume 52.1 Å³ per formula unit, formation energy -183 kcal/mol
Same arrangement of atoms: BaCuS2, SrCrO2, SrFeO2, NiLaO2

### Sr2Cu2O5
Space group Pbam (No. 55), 18 atoms in the conventional cell
Cell: a = 5.462 Å, b = 10.890 Å, c = 3.689 Å
Sr ×4 at 0.2115 0.3644 0.0000; neighbours 10 O at 2.56–2.93 Å
Cu ×4 at 0.2383 0.1186 0.5000; neighbours 5 O at 1.83–2.15 Å
O ×2 at 0.5000 0.0000 0.5000; neighbours 2 Cu at 1.93 Å, 4 Sr at 2.63 Å
O ×4 at 0.9858 0.2284 0.5000; neighbours 2 Cu at 1.83–2.15 Å, 4 Sr at 2.58–2.67 Å
O ×4 at 0.2010 0.0953 0.0000; neighbours 2 Cu at 1.87 Å, 4 Sr at 2.56–2.93 Å
Volume 109.7 Å³ per formula unit, formation energy -364 kcal/mol

### Sr2Cu2YTaO7
Space group Cm (No. 8), 52 atoms in the conventional cell
Cell: a = 7.726 Å, b = 23.286 Å, c = 5.501 Å, β = 133.94 °
Sr ×4 at 0.7305 0.1127 0.9896; neighbours 8 O at 2.52–2.95 Å
Sr ×4 at 0.7693 0.3889 0.0309; neighbours 9 O at 2.57–3.25 Å
Y ×4 at 0.2548 0.2493 0.0171; neighbours 8 O at 2.36–2.54 Å
Ta ×2 at 0.1682 0.0000 0.4474; neighbours 4 O at 1.84–2.03 Å, 1 Ta at 2.88 Å
Ta ×2 at 0.8359 0.0000 0.5246; neighbours 4 O at 1.86–2.00 Å, 1 Ta at 2.88 Å
Cu ×4 at 0.7557 0.1877 0.5188; neighbours 4 O at 1.93–1.99 Å
Cu ×4 at 0.7510 0.3117 0.5142; neighbours 4 O at 1.92–2.00 Å
O ×2 at 0.3058 0.5000 0.1333; neighbours 2 Ta at 2.00–2.03 Å, 2 Sr at 2.69 Å
O ×2 at 0.5936 0.5000 0.0228; neighbours 2 Ta at 1.98 Å, 2 Sr at 2.91 Å
O ×4 at 0.5111 0.1895 0.0173; neighbours 2 Cu at 1.99 Å, 2 Y at 2.36–2.42 Å, 2 Sr at 2.54–2.65 Å
O ×4 at 0.9944 0.3127 0.4994; neighbours 2 Cu at 1.94 Å, 2 Y at 2.39–2.53 Å, 2 Sr at 2.57–2.61 Å
O ×4 at 0.9955 0.1844 0.0166; neighbours 2 Cu at 1.97 Å, 2 Y at 2.42–2.51 Å, 2 Sr at 2.57–2.68 Å
O ×4 at 0.5133 0.3133 0.5359; neighbours 2 Cu at 1.92 Å, 2 Y at 2.40–2.54 Å, 2 Sr at 2.64–2.77 Å
O ×4 at 0.3173 0.0698 0.6303; neighbours 1 Ta at 1.84 Å, 3 Sr at 2.52–3.20 Å
O ×4 at 0.2079 0.4276 0.4600; neighbours 1 Ta at 1.86 Å, 4 Sr at 2.60–3.25 Å
Volume 178.2 Å³ per formula unit, formation energy -754 kcal/mol

### SrCuTiO4
Space group C2/m (No. 12), 28 atoms in the conventional cell
Cell: a = 5.538 Å, b = 5.534 Å, c = 10.885 Å, β = 90.36 °
Sr ×4 at 0.2561 0.5000 0.1273; neighbours 9 O at 2.50–2.84 Å
Ti ×4 at 0.2340 0.5000 0.7262; neighbours 6 O at 1.87–2.16 Å
Cu ×4 at 0.0000 0.2491 0.5000; neighbours 6 O at 1.98–2.39 Å
O ×4 at 0.2542 0.5000 0.8980; neighbours 1 Ti at 1.87 Å, 5 Sr at 2.50–2.84 Å
O ×4 at 0.2503 0.5000 0.5281; neighbours 4 Cu at 1.98 Å, 1 Ti at 2.16 Å
O ×8 at 0.5025 0.2486 0.7194; neighbours 2 Ti at 1.88–2.04 Å, 1 Cu at 2.39 Å, 2 Sr at 2.55–2.60 Å
Volume 83.4 Å³ per formula unit, formation energy -419 kcal/mol